Crystal structures (calculated, from a machine-learned potential, ±5 kJ/mol per atom)

AgMgLaFeO6
Space group Pc (No. 7), 20 atoms in the conventional cell
Cell: a = 5.157 Å, b = 5.443 Å, c = 9.795 Å, β = 120.54 °
La ×2 at 0.2752 0.8102 0.2532; neighbours 10 O at 2.32–3.34 Å
Mg ×2 at 0.7015 0.3153 0.2438; neighbours 6 O at 2.07–2.23 Å
Fe ×2 at 0.9975 0.2643 0.0030; neighbours 6 O at 1.79–2.08 Å
Ag ×2 at 0.5136 0.2455 0.5042; neighbours 6 O at 1.95–2.76 Å
O ×2 at 0.0379 0.7720 0.6958; neighbours 1 Fe at 1.80 Å, 1 Mg at 2.07 Å, 2 La at 2.51–3.34 Å, 1 Ag at 2.76 Å
O ×2 at 0.7354 0.9494 0.9198; neighbours 1 Ag at 2.02 Å, 1 Fe at 2.08 Å, 1 Mg at 2.18 Å, 2 La at 2.46–3.12 Å
O ×2 at 0.3696 0.9392 0.5645; neighbours 1 Fe at 2.02 Å, 1 Ag at 2.03 Å, 1 Mg at 2.21 Å, 2 La at 2.54–2.92 Å
O ×2 at 0.8964 0.3117 0.8008; neighbours 1 Fe at 1.79 Å, 1 Mg at 2.21 Å, 2 La at 2.32–3.07 Å, 1 Ag at 2.58 Å
O ×2 at 0.3177 0.4756 0.5862; neighbours 1 Fe at 2.01 Å, 1 Ag at 2.01 Å, 1 Mg at 2.12 Å, 1 La at 2.35 Å
O ×2 at 0.6551 0.4828 0.9285; neighbours 1 Fe at 1.94 Å, 1 Ag at 1.95 Å, 1 Mg at 2.23 Å, 1 La at 2.43 Å
Volume 118.4 Å³ per formula unit, formation energy -1828 kJ/mol

Mg8V5O16
Space group P-1 (No. 2), 29 atoms in the conventional cell
Cell: a = 5.925 Å, b = 5.935 Å, c = 10.100 Å, α = 89.72 °, β = 73.38 °, γ = 60.13 °
Mg ×2 at 0.1298 0.1852 0.0686; neighbours 4 O at 1.95–1.99 Å
Mg ×1 at 0.5000 0.0000 0.5000; neighbours 6 O at 2.02 Å
Mg ×2 at 0.0026 0.2461 0.7533; neighbours 6 O at 1.98–2.12 Å
Mg ×1 at 0.5000 0.5000 0.5000; neighbours 6 O at 2.06–2.10 Å
Mg ×1 at 0.0000 0.5000 0.5000; neighbours 6 O at 2.08–2.15 Å
Mg ×1 at 0.0000 0.0000 0.5000; neighbours 6 O at 2.09–2.15 Å
V ×2 at 0.5095 0.7525 0.2494; neighbours 6 O at 1.98–2.15 Å
V ×2 at 0.5115 0.2410 0.2502; neighbours 6 O at 1.98–2.15 Å
V ×1 at 0.5000 0.5000 0.0000; neighbours 6 O at 1.88–2.00 Å
O ×2 at 0.7198 0.3935 0.1303; neighbours 1 Mg at 1.99 Å, 3 V at 2.00–2.02 Å
O ×2 at 0.2791 0.8396 0.1272; neighbours 2 Mg at 1.95–2.05 Å, 2 V at 1.97 Å
O ×2 at 0.7425 0.8822 0.1359; neighbours 2 Mg at 1.95–1.98 Å, 2 V at 1.99 Å
O ×2 at 0.2684 0.1180 0.3712; neighbours 3 Mg at 2.03–2.15 Å, 2 V at 2.03–2.05 Å
O ×2 at 0.2825 0.3887 0.1222; neighbours 2 V at 1.88–2.02 Å, 2 Mg at 1.99–2.07 Å
O ×2 at 0.2642 0.8757 0.6239; neighbours 1 V at 1.98 Å, 4 Mg at 2.02–2.13 Å
O ×2 at 0.2641 0.3578 0.6238; neighbours 1 V at 1.99 Å, 4 Mg at 2.02–2.12 Å
O ×2 at 0.2488 0.6264 0.3769; neighbours 4 Mg at 2.06–2.12 Å, 2 V at 2.15 Å
Volume 291.0 Å³ per formula unit, formation energy -7933 kJ/mol

BaCaEuSeO6
Space group F-43m (No. 216), 40 atoms in the conventional cell
Cell: a = 8.059 Å
Ba ×4 at 0.0000 0.0000 0.0000; neighbours 12 O at 2.86 Å
Ca ×4 at 0.2500 0.2500 0.7500; neighbours 6 O at 2.24 Å
Eu ×4 at 0.5000 0.5000 0.5000; neighbours 12 O at 2.86 Å
Se ×4 at 0.2500 0.7500 0.7500; neighbours 6 O at 1.79 Å
O ×24 at 0.2500 0.9724 0.7500; neighbours 1 Se at 1.79 Å, 1 Ca at 2.24 Å, 2 Eu at 2.86 Å, 2 Ba at 2.86 Å
Volume 130.9 Å³ per formula unit, formation energy -2384 kJ/mol
Same arrangement of atoms: BaEuSnWO6, NaDySnWO6

ErZnSn
Space group P6_3/mmc (No. 194), 12 atoms in the conventional cell
Cell: a = 4.411 Å, c = 15.733 Å
Er ×2 at 0.0000 0.0000 0.7500; neighbours 6 Zn at 2.91 Å, 6 Sn at 3.33 Å, 8 Er at 3.93–4.41 Å
Er ×2 at 0.0000 0.0000 0.5000; neighbours 6 Sn at 3.11 Å, 6 Zn at 3.58 Å, 8 Er at 3.93–4.41 Å
Zn ×4 at 0.6667 0.3333 0.6600; neighbours 3 Sn at 2.65 Å, 1 Zn at 2.83 Å, 6 Er at 2.91–3.58 Å
Sn ×4 at 0.6667 0.3333 0.1134; neighbours 3 Zn at 2.65 Å, 6 Er at 3.11–3.33 Å
Volume 66.3 Å³ per formula unit, formation energy -195 kJ/mol
Same arrangement of atoms: DyZnSn, TbZnSn, YZnSn, NdAuSb